Relaxed crystal structures (computed, ±1.2 kcal/mol per atom)

### LiCrCSO7
Space group P2_1 (No. 4), 22 atoms in the conventional cell
Cell: a = 5.083 Å, b = 6.257 Å, c = 9.194 Å, β = 93.00 °
Li ×2 at 0.2449 0.5661 0.3729; neighbours 3 O at 1.86–1.90 Å
Cr ×2 at 0.7806 0.7308 0.1534; neighbours 6 O at 1.94–2.00 Å
C ×2 at 0.7151 0.7625 0.4057; neighbours 3 O at 1.22–1.32 Å
S ×2 at 0.7263 0.2308 0.0719; neighbours 4 O at 1.46–1.48 Å
O ×2 at 0.3225 0.3101 0.4680; neighbours 1 C at 1.22 Å, 1 Li at 1.86 Å
O ×2 at 0.9461 0.7403 0.3499; neighbours 1 C at 1.31 Å, 1 Li at 1.87 Å, 1 Cr at 1.95 Å
O ×2 at 0.5261 0.7319 0.3040; neighbours 1 C at 1.32 Å, 1 Li at 1.90 Å, 1 Cr at 1.94 Å
O ×2 at 0.7910 0.0449 0.1627; neighbours 1 S at 1.46 Å, 1 Cr at 1.97 Å
O ×2 at 0.7971 0.4169 0.1627; neighbours 1 S at 1.47 Å, 1 Cr at 1.97 Å
O ×2 at 0.1286 0.7282 0.0616; neighbours 1 S at 1.46 Å, 1 Cr at 2.00 Å
O ×2 at 0.4416 0.2348 0.0313; neighbours 1 S at 1.48 Å, 1 Cr at 1.99 Å
Volume 146.0 Å³ per formula unit, formation energy -466 kcal/mol

### Mg14CoB
Space group P-6m2 (No. 187), 16 atoms in the conventional cell
Cell: a = 6.171 Å, c = 9.663 Å
Mg ×3 at 0.0012 0.5006 0.0000; neighbours 10 Mg at 3.00–3.10 Å, 2 Co at 3.09 Å
Mg ×3 at 0.9975 0.4988 0.5000; neighbours 10 Mg at 3.00–3.11 Å
Mg ×6 at 0.1579 0.8421 0.2527; neighbours 10 Mg at 2.92–3.25 Å, 1 Co at 2.97 Å
Mg ×2 at 0.6667 0.3333 0.2496; neighbours 12 Mg at 3.00–3.09 Å
Co ×1 at 0.0000 0.0000 0.0000; neighbours 12 Mg at 2.97–3.09 Å
B ×1 at 0.0000 0.0000 0.5000
Volume 318.7 Å³ per formula unit, formation energy 83 kcal/mol
Same arrangement of atoms: Mg14YB

### SiO2
Space group P1 (No. 1), 72 atoms in the conventional cell
Cell: a = 8.535 Å, b = 8.592 Å, c = 16.348 Å, α = 91.44 °, β = 90.04 °, γ = 119.74 °
Si: neighbours 4 O at 1.60 Å
O: neighbours 2 Si at 1.60 Å
Volume 43.4 Å³ per formula unit, formation energy -220 kcal/mol

---

Relaxed crystal structure (±0.03 eV per atom)

Rb2LiPrF6
Space group Fm-3m (No. 225), 40 atoms in the conventional cell
Cell: a = 8.651 Å
Rb ×8 at 0.2500 0.2500 0.2500; neighbours 12 F at 3.06 Å
Li ×4 at 0.0000 0.0000 0.0000; neighbours 6 F at 2.07 Å
Pr ×4 at 0.0000 0.5000 0.0000; neighbours 6 F at 2.26 Å
F ×24 at 0.7609 0.0000 0.0000; neighbours 1 Li at 2.07 Å, 1 Pr at 2.26 Å, 4 Rb at 3.06 Å
Volume 161.8 Å³ per formula unit, formation energy -35.09 eV per formula unit